## Lowest-energy products of mixtures of solids, 0 K (calculated, machine-learned potential)

As2O3 + Ir: no products of lower energy found
PbO + Rb2O -> Rb2PbO2   −29 ± 1.9 kcal/mol
Dy2Te3 + HfTe2: no products of lower energy found
EuBr3 + WBr6: no products of lower energy found
LuN + Pm: no products of lower energy found
3 PdCl2 + 2 Mo -> 3 Pd + 2 MoCl3   −69 ± 5 kcal/mol
GeI4 + Ir: no products of lower energy found
4 CdSe + 3 Sm -> 4 Cd + Sm3Se4   −225 ± 10 kcal/mol
TaCl5 + NdCl3: no products of lower energy found
ThO2 + La: no products of lower energy found

---

VF5 + Co → CoF2 + VF3
Formation energies (kJ/mol): VF5 -1508; Co 0; CoF2 -673; VF3 -1222.
ΔE = 1×(-673) + 1×(-1222) − 1×(-1508) − 1×(0) = -387 ± 13 kJ/mol

Li2Se + SrSe: no products of lower energy found

---

Tm2Se3 + Ru: no products of lower energy found
Au2O3 + Cs2O ⟶ 2 CsAuO2   −301 ± 13 kJ/mol
SrF2 + Pr: no products of lower energy found
2 AsCl3 + 3 Zn ⟶ 2 As + 3 ZnCl2   −608 ± 20 kJ/mol

---

Y2Te3 + Tl: no products of lower energy found

WSe2 + Np2Se5: no products of lower energy found

AlBr3 + AsBr3: no products of lower energy found

EuO + SrO: no products of lower energy found

BeF2 + AuF3: no products of lower energy found

9 PdTe + 3 SnTe = Pd2Sn + 5 PdTe2 + 2 PdSnTe
Formation energies (kJ/mol): PdTe -75.0; SnTe -56.8; Pd2Sn -188.9; PdTe2 -106.4; PdSnTe -146.1.
ΔE = 1×(-188.9) + 5×(-106.4) + 2×(-146.1) − 9×(-75.0) − 3×(-56.8) ≈ -168 ± 70 kJ/mol

Ho2O3 + Cu: no products of lower energy found

NiBr2 + AsBr3: no products of lower energy found